Crystal structure (computed, machine-learned potential, ±0.05 eV/atom)

### Nd2AuSb3
Space group P2/m (No. 10), 6 atoms in the conventional cell
Cell: a = 4.147 Å, b = 4.233 Å, c = 9.671 Å, β = 97.85 °
Nd ×2; neighbours 8 Sb at 3.16–3.94 Å, 2 Au at 3.50–3.54 Å, 6 Nd at 4.09–4.85 Å
Sb ×2; neighbours 2 Au at 2.73 Å, 1 Sb at 3.13 Å, 4 Nd at 3.16 Å
Sb ×1; neighbours 2 Sb at 3.13 Å, 8 Nd at 3.22–3.94 Å
Au ×1; neighbours 4 Sb at 2.73 Å, 4 Nd at 3.50–3.54 Å
Volume 168.2 Å³ per formula unit, formation energy -0.775 eV/atom


Crystal structures (±1.2 kcal/mol per atom)

NdAu2Si2
Space group I4/mmm (No. 139), 10 atoms in the conventional cell
Cell: a = 4.261 Å, c = 10.170 Å
Nd ×2 at 0.5000 0.5000 0.5000; neighbours 8 Si at 3.23 Å, 8 Au at 3.32 Å, 4 Nd at 4.26 Å
Si ×4 at 0.5000 0.5000 0.1139; neighbours 1 Si at 2.32 Å, 4 Au at 2.54 Å, 4 Nd at 3.23 Å
Au ×4 at 0.0000 0.5000 0.2500; neighbours 4 Si at 2.54 Å, 4 Au at 3.01 Å, 4 Nd at 3.32 Å
Volume 92.3 Å³ per formula unit, formation energy -72 kcal/mol
Same arrangement of atoms: PuPd2Si2, NdAu2Ge2, PuCu2Si2, YbPd2P2

NdAu2Sn
Space group Fm-3m (No. 225), 16 atoms in the conventional cell
Cell: a = 7.020 Å
Nd ×4 at 0.0000 0.0000 0.0000; neighbours 8 Au at 3.04 Å, 6 Sn at 3.51 Å, 12 Nd at 4.96 Å
Sn ×4 at 0.5000 0.5000 0.5000; neighbours 8 Au at 3.04 Å, 6 Nd at 3.51 Å
Au ×8 at 0.7500 0.2500 0.7500; neighbours 4 Nd at 3.04 Å, 4 Sn at 3.04 Å
Volume 86.5 Å³ per formula unit, formation energy -64 kcal/mol
Same arrangement of atoms: LaPd2Bi, Li2PrGa, MgSmZn2, Li2AcPb

Nd3Au6Sn5
Space group Pmmn (No. 59), 28 atoms in the conventional cell, origin choice 2
Cell: a = 4.513 Å, b = 13.375 Å, c = 10.194 Å
Nd ×2 at 0.2500 0.2500 0.2441; neighbours 10 Au at 3.34–3.94 Å, 6 Sn at 3.40–3.42 Å, 4 Nd at 4.19–4.51 Å
Nd ×4 at 0.2500 0.5633 0.2464; neighbours 8 Au at 3.18–3.84 Å, 8 Sn at 3.27–3.74 Å, 4 Nd at 4.19–4.99 Å
Sn ×4 at 0.2500 0.3924 0.5230; neighbours 5 Au at 2.71–2.98 Å, 1 Sn at 3.15 Å, 4 Nd at 3.31–3.63 Å
Sn ×4 at 0.2500 0.5852 0.8804; neighbours 5 Au at 2.64–2.76 Å, 5 Nd at 3.27–3.74 Å
Sn ×2 at 0.2500 0.2500 0.7697; neighbours 6 Au at 2.82–3.10 Å, 2 Sn at 3.15 Å, 4 Nd at 3.37 Å
Au ×4 at 0.2500 0.3918 0.9742; neighbours 4 Sn at 2.72–2.82 Å, 2 Au at 2.95 Å, 4 Nd at 3.24–3.60 Å
Au ×2 at 0.7500 0.2500 0.9620; neighbours 4 Sn at 2.73–2.99 Å, 4 Au at 2.95 Å, 4 Nd at 3.28–3.66 Å
Au ×4 at 0.2500 0.5896 0.6219; neighbours 4 Sn at 2.64–2.82 Å, 1 Au at 2.84 Å, 5 Nd at 3.33–3.84 Å
Au ×2 at 0.7500 0.2500 0.5608; neighbours 2 Au at 2.84 Å, 6 Sn at 2.98–3.10 Å, 4 Nd at 3.18–3.94 Å
Volume 307.7 Å³ per formula unit, formation energy -220 kcal/mol

NdAu2Zn
Space group Fm-3m (No. 225), 16 atoms in the conventional cell
Cell: a = 6.873 Å
Nd ×4 at 0.0000 0.0000 0.5000; neighbours 8 Au at 2.98 Å, 6 Zn at 3.44 Å, 12 Nd at 4.86 Å
Zn ×4 at 0.0000 0.0000 0.0000; neighbours 8 Au at 2.98 Å, 6 Nd at 3.44 Å
Au ×8 at 0.2500 0.2500 0.2500; neighbours 4 Zn at 2.98 Å, 4 Nd at 2.98 Å
Volume 81.2 Å³ per formula unit, formation energy -51 kcal/mol
Same arrangement of atoms: PrAu2Ga